# Relaxed crystal structures (computed, from a machine-learned potential, ±0.05 eV per atom)

### Ba2MgNb6N2O14
Space group Cm (No. 8), 50 atoms in the conventional cell
Cell: a = 20.305 Å, b = 3.959 Å, c = 8.851 Å, β = 90.72 °
Ba ×2 at 0.5199 0.5000 0.2530; neighbours 7 O at 2.69–3.61 Å
Ba ×2 at 0.9907 0.0000 0.7536; neighbours 8 O at 2.65–3.45 Å
Mg ×2 at 0.7838 0.0000 0.9237; neighbours 2 O at 1.98–2.03 Å, 3 N at 2.04–2.11 Å
Nb ×2 at 0.8725 0.5000 0.0514; neighbours 5 O at 1.80–2.38 Å, 1 N at 2.01 Å
Nb ×2 at 0.7675 0.0000 0.2682; neighbours 6 O at 1.79–2.40 Å
Nb ×2 at 0.8708 0.5000 0.4395; neighbours 6 O at 1.79–2.32 Å
Nb ×2 at 0.6311 0.0000 0.5692; neighbours 5 O at 1.82–2.08 Å, 1 N at 2.28 Å
Nb ×2 at 0.7334 0.5000 0.7240; neighbours 3 O at 1.85–2.44 Å, 3 N at 2.01–2.04 Å
Nb ×2 at 0.6357 0.0000 0.9454; neighbours 5 O at 1.80–2.03 Å, 1 N at 2.32 Å
N ×2 at 0.7115 0.0000 0.7509; neighbours 4 Nb at 2.04–2.32 Å, 1 Mg at 2.11 Å
N ×2 at 0.8028 0.5000 0.8882; neighbours 2 Nb at 2.01 Å, 2 Mg at 2.04 Å
O ×2 at 0.5729 0.0000 0.0871; neighbours 1 Nb at 1.80 Å, 2 Ba at 2.70 Å
O ×2 at 0.8547 0.0000 0.0872; neighbours 1 Mg at 2.03 Å, 3 Nb at 2.04–2.40 Å
O ×2 at 0.7156 0.0000 0.0821; neighbours 2 Nb at 1.94–2.01 Å, 1 Mg at 1.98 Å
O ×2 at 0.7926 0.5000 0.2460; neighbours 4 Nb at 2.05–2.38 Å
O ×2 at 0.9250 0.5000 0.2593; neighbours 2 Nb at 1.95–2.12 Å, 2 Ba at 2.76 Å
O ×2 at 0.7023 0.0000 0.4025; neighbours 2 Nb at 1.79–2.08 Å
O ×2 at 0.8557 0.0000 0.4065; neighbours 3 Nb at 2.02–2.16 Å, 1 Ba at 3.61 Å
O ×2 at 0.5620 0.0000 0.4364; neighbours 1 Nb at 1.82 Å, 2 Ba at 2.69 Å
O ×2 at 0.9322 0.5000 0.5860; neighbours 1 Nb at 1.79 Å, 2 Ba at 2.74 Å
O ×2 at 0.6400 0.5000 0.5863; neighbours 3 Nb at 1.99–2.24 Å, 1 Ba at 3.39 Å
O ×2 at 0.7893 0.5000 0.5607; neighbours 2 Nb at 1.85–1.98 Å
O ×2 at 0.5773 0.0000 0.7576; neighbours 2 Nb at 2.00–2.03 Å, 2 Ba at 2.65 Å
O ×2 at 0.6466 0.5000 0.9122; neighbours 3 Nb at 2.01–2.44 Å, 1 Ba at 3.45 Å
O ×2 at 0.9459 0.5000 0.9403; neighbours 1 Nb at 1.80 Å, 2 Ba at 2.74 Å
Volume 355.8 Å³ per formula unit, formation energy -66.18 eV per formula unit

### Ba2MgNb6N2O14
Space group Cm (No. 8), 50 atoms in the conventional cell
Cell: a = 20.397 Å, b = 4.008 Å, c = 8.728 Å, β = 95.34 °
Ba ×2 at 0.8629 0.0000 0.2678; neighbours 11 O at 2.76–3.05 Å
Ba ×2 at 0.5094 0.5000 0.6966; neighbours 9 O at 2.69–3.20 Å
Mg ×2 at 0.5012 0.0000 0.3096; neighbours 4 O at 1.92–2.09 Å
Nb ×2 at 0.6277 0.0000 0.0257; neighbours 5 O at 1.78–2.45 Å, 1 N at 2.00 Å
Nb ×2 at 0.7255 0.5000 0.2135; neighbours 6 O at 1.84–2.15 Å
Nb ×2 at 0.6464 0.0000 0.4285; neighbours 6 O at 1.83–2.20 Å
Nb ×2 at 0.8550 0.5000 0.5801; neighbours 5 O at 1.88–2.18 Å, 1 N at 2.05 Å
Nb ×2 at 0.7713 0.0000 0.7869; neighbours 3 N at 1.79–2.10 Å, 3 O at 2.02–2.56 Å
Nb ×2 at 0.8755 0.5000 0.9425; neighbours 5 O at 1.88–2.20 Å, 1 N at 2.11 Å
N ×2 at 0.7988 0.5000 0.7627; neighbours 4 Nb at 2.05–2.11 Å
N ×2 at 0.7113 0.0000 0.9233; neighbours 2 Nb at 1.79–2.00 Å
O ×2 at 0.9328 0.5000 0.1329; neighbours 1 Nb at 1.94 Å, 1 Mg at 1.98 Å, 2 Ba at 2.78 Å
O ×2 at 0.6394 0.5000 0.0589; neighbours 3 Nb at 2.04–2.11 Å
O ×2 at 0.7968 0.5000 0.0981; neighbours 2 Nb at 1.84–2.20 Å, 2 Ba at 2.77 Å
O ×2 at 0.7125 0.0000 0.2430; neighbours 4 Nb at 2.04–2.45 Å, 1 Ba at 3.05 Å
O ×2 at 0.5833 0.0000 0.2179; neighbours 1 Mg at 1.92 Å, 2 Nb at 1.98–2.14 Å
O ×2 at 0.7948 0.5000 0.4027; neighbours 2 Nb at 1.88–2.07 Å, 2 Ba at 2.76 Å
O ×2 at 0.6578 0.5000 0.3882; neighbours 3 Nb at 2.05–2.15 Å
O ×2 at 0.9326 0.5000 0.4561; neighbours 1 Mg at 1.98 Å, 1 Nb at 2.00 Å, 4 Ba at 2.88–3.20 Å
O ×2 at 0.5663 0.0000 0.5098; neighbours 1 Nb at 1.84 Å, 1 Mg at 2.09 Å, 2 Ba at 2.89 Å
O ×2 at 0.8577 0.0000 0.5923; neighbours 3 Nb at 2.01–2.56 Å, 2 Ba at 2.84–3.14 Å
O ×2 at 0.7074 0.0000 0.5959; neighbours 2 Nb at 1.83–2.02 Å
O ×2 at 0.9287 0.5000 0.7781; neighbours 2 Nb at 1.88–2.18 Å, 2 Ba at 2.73 Å
O ×2 at 0.8655 0.0000 0.9469; neighbours 3 Nb at 2.02–2.27 Å, 1 Ba at 2.81 Å
O ×2 at 0.5660 0.0000 0.8666; neighbours 1 Nb at 1.78 Å, 2 Ba at 2.69 Å
Volume 355.3 Å³ per formula unit, formation energy -65.35 eV per formula unit

### Ba2MgNb6N2O14
Space group Cm (No. 8), 50 atoms in the conventional cell
Cell: a = 20.332 Å, b = 3.953 Å, c = 8.888 Å, β = 90.52 °
Ba ×2 at 0.9855 0.0000 0.2382; neighbours 8 O at 2.71–3.59 Å
Ba ×2 at 0.5173 0.5000 0.7658; neighbours 7 O at 2.63–3.58 Å
Mg ×2 at 0.7781 0.0000 0.4229; neighbours 5 O at 1.96–2.01 Å
Nb ×2 at 0.6301 0.0000 0.0632; neighbours 5 O at 1.83–2.36 Å, 1 N at 1.95 Å
Nb ×2 at 0.7219 0.5000 0.2121; neighbours 6 O at 1.79–2.39 Å
Nb ×2 at 0.6279 0.0000 0.4520; neighbours 6 O at 1.78–2.38 Å
Nb ×2 at 0.8714 0.5000 0.5606; neighbours 5 O at 1.81–2.16 Å, 1 N at 2.30 Å
Nb ×2 at 0.7611 0.0000 0.7669; neighbours 3 N at 1.81–2.09 Å, 3 O at 1.98–2.64 Å
Nb ×2 at 0.8632 0.5000 0.9287; neighbours 5 O at 1.83–2.10 Å, 1 N at 2.18 Å
N ×2 at 0.7921 0.5000 0.7438; neighbours 4 Nb at 2.09–2.30 Å
N ×2 at 0.7009 0.0000 0.9162; neighbours 2 Nb at 1.81–1.95 Å
O ×2 at 0.9293 0.5000 0.0692; neighbours 1 Nb at 1.83 Å, 2 Ba at 2.73 Å
O ×2 at 0.6286 0.5000 0.1001; neighbours 3 Nb at 2.00–2.13 Å, 1 Ba at 3.17 Å
O ×2 at 0.7877 0.5000 0.0798; neighbours 2 Nb at 1.79–2.05 Å
O ×2 at 0.7086 0.0000 0.2600; neighbours 1 Mg at 2.01 Å, 4 Nb at 2.04–2.38 Å
O ×2 at 0.5756 0.0000 0.2694; neighbours 2 Nb at 1.93–2.15 Å, 2 Ba at 2.71 Å
O ×2 at 0.7927 0.5000 0.3950; neighbours 2 Mg at 2.01 Å, 2 Nb at 2.16 Å
O ×2 at 0.6452 0.5000 0.4140; neighbours 3 Nb at 2.04–2.39 Å, 1 Ba at 3.59 Å
O ×2 at 0.9372 0.5000 0.4254; neighbours 1 Nb at 1.81 Å, 2 Ba at 2.77 Å
O ×2 at 0.5663 0.0000 0.5926; neighbours 1 Nb at 1.78 Å, 2 Ba at 2.70 Å
O ×2 at 0.8543 0.0000 0.5626; neighbours 1 Mg at 1.98 Å, 3 Nb at 2.01–2.64 Å
O ×2 at 0.7098 0.0000 0.5770; neighbours 1 Mg at 1.96 Å, 2 Nb at 1.98–1.99 Å
O ×2 at 0.9250 0.5000 0.7411; neighbours 2 Nb at 1.93–2.10 Å, 2 Ba at 2.73 Å
O ×2 at 0.8522 0.0000 0.9007; neighbours 3 Nb at 2.00–2.19 Å, 1 Ba at 3.58 Å
O ×2 at 0.5582 0.0000 0.9387; neighbours 1 Nb at 1.83 Å, 2 Ba at 2.63 Å
Volume 357.2 Å³ per formula unit, formation energy -65.75 eV per formula unit

### Ba2MgNb6N2O14
Space group Cm (No. 8), 50 atoms in the conventional cell
Cell: a = 20.318 Å, b = 3.959 Å, c = 8.879 Å, β = 91.02 °
Ba ×2 at 0.9720 0.0000 0.2393; neighbours 7 O at 2.64–3.51 Å
Ba ×2 at 0.5040 0.5000 0.7648; neighbours 10 O at 2.64–3.63 Å
Mg ×2 at 0.7145 0.5000 0.5797; neighbours 4 O at 1.97–2.02 Å, 1 N at 2.04 Å
Nb ×2 at 0.6300 0.0000 0.0633; neighbours 5 O at 1.81–2.28 Å, 1 N at 1.91 Å
Nb ×2 at 0.7280 0.5000 0.2304; neighbours 6 O at 1.78–2.57 Å
Nb ×2 at 0.6184 0.0000 0.4478; neighbours 6 O at 1.78–2.38 Å
Nb ×2 at 0.8618 0.5000 0.5504; neighbours 5 O at 1.80–2.04 Å, 1 N at 2.35 Å
Nb ×2 at 0.7674 0.0000 0.7901; neighbours 3 N at 1.83–2.05 Å, 3 O at 2.15–2.59 Å
Nb ×2 at 0.8626 0.5000 0.9262; neighbours 5 O at 1.85–2.10 Å, 1 N at 2.22 Å
N ×2 at 0.7853 0.5000 0.7460; neighbours 1 Mg at 2.04 Å, 4 Nb at 2.05–2.35 Å
N ×2 at 0.7055 0.0000 0.9373; neighbours 2 Nb at 1.83–1.91 Å
O ×2 at 0.9323 0.5000 0.0628; neighbours 1 Nb at 1.85 Å, 4 Ba at 2.64–3.63 Å
O ×2 at 0.6349 0.5000 0.1150; neighbours 3 Nb at 2.03–2.13 Å, 1 Ba at 3.51 Å
O ×2 at 0.7937 0.5000 0.0998; neighbours 2 Nb at 1.78–2.10 Å
O ×2 at 0.7018 0.0000 0.2634; neighbours 4 Nb at 2.07–2.38 Å
O ×2 at 0.5688 0.0000 0.2663; neighbours 2 Nb at 1.88–2.21 Å, 2 Ba at 2.80 Å
O ×2 at 0.7809 0.5000 0.4200; neighbours 1 Mg at 1.97 Å, 2 Nb at 1.98 Å
O ×2 at 0.6398 0.5000 0.4339; neighbours 1 Mg at 1.98 Å, 3 Nb at 2.03–2.57 Å
O ×2 at 0.9252 0.5000 0.4114; neighbours 1 Nb at 1.80 Å, 2 Ba at 2.68 Å
O ×2 at 0.5538 0.0000 0.5802; neighbours 1 Nb at 1.78 Å, 2 Ba at 2.77 Å
O ×2 at 0.8544 0.0000 0.5803; neighbours 3 Nb at 2.00–2.59 Å, 1 Ba at 3.43 Å
O ×2 at 0.6969 0.0000 0.6025; neighbours 2 Mg at 2.02 Å, 2 Nb at 2.09–2.18 Å
O ×2 at 0.9180 0.5000 0.7425; neighbours 2 Nb at 2.00–2.04 Å, 2 Ba at 2.64 Å
O ×2 at 0.8594 0.0000 0.9140; neighbours 3 Nb at 1.98–2.15 Å, 1 Ba at 3.24 Å
O ×2 at 0.5623 0.0000 0.9285; neighbours 1 Nb at 1.81 Å, 2 Ba at 2.72 Å
Volume 357.1 Å³ per formula unit, formation energy -66.02 eV per formula unit

### NaBaMg6
Space group Amm2 (No. 38), 16 atoms in the conventional cell
Cell: a = 5.273 Å, b = 6.705 Å, c = 13.097 Å
Ba ×2 at 0.0000 0.5000 0.1977; neighbours 2 Na at 3.42 Å, 10 Mg at 3.48–3.75 Å, 2 Ba at 5.27 Å
Na ×2 at 0.5000 0.5000 0.3642; neighbours 8 Mg at 3.21–3.47 Å, 2 Ba at 3.42 Å
Mg ×4 at 0.5000 0.7470 0.0723; neighbours 7 Mg at 3.19–3.39 Å, 1 Na at 3.21 Å, 2 Ba at 3.52 Å
Mg ×2 at 0.5000 0.0000 0.2962; neighbours 4 Mg at 3.39–3.44 Å, 2 Na at 3.47 Å
Mg ×4 at 0.0000 0.2266 0.4361; neighbours 4 Mg at 3.04–3.19 Å, 2 Na at 3.35 Å, 2 Ba at 3.62–3.75 Å
Mg ×2 at 0.0000 0.0000 0.1272; neighbours 8 Mg at 3.10–3.44 Å, 2 Ba at 3.48 Å
Volume 231.5 Å³ per formula unit, formation energy 0.82 eV per formula unit

### NaBaMg14
Space group P-6m2 (No. 187), 16 atoms in the conventional cell
Cell: a = 6.711 Å, c = 10.543 Å
Ba ×1 at 0.6667 0.3333 0.5000; neighbours 12 Mg at 3.36–3.40 Å
Na ×1 at 0.6667 0.3333 0.0000; neighbours 12 Mg at 3.24–3.36 Å
Mg ×3 at 0.6643 0.8321 0.0000; neighbours 10 Mg at 3.17–3.38 Å, 2 Na at 3.36 Å
Mg ×3 at 0.6840 0.8420 0.5000; neighbours 8 Mg at 3.18–3.30 Å, 2 Ba at 3.36 Å
Mg ×6 at 0.8402 0.1598 0.2401; neighbours 10 Mg at 3.17–3.49 Å, 1 Na at 3.24 Å, 1 Ba at 3.40 Å
Mg ×2 at 0.3333 0.6667 0.2590; neighbours 12 Mg at 3.26–3.36 Å
Volume 411.2 Å³ per formula unit, formation energy 1.36 eV per formula unit